Crystal structures of Li3CoFe2O6 (computed, ±7 meV/atom)

A) C2/m, 103.1 Å³ per formula unit, relative energy 0 meV/atom; a = 12.680 Å, b = 2.887 Å, c = 5.806 Å, β = 104.0 °
   Li (0.339, 0.000, 0.668): 6 O at 2.02–2.24 Å
   Li (0.000, 0.000, 0.000): 6 O at 2.09–2.16 Å
   Fe (0.334, 0.000, 0.173): 6 O at 2.00–2.03 Å
   Co (0.500, 0.500, 0.500): 6 O at 1.94 Å
   O (0.497, 0.000, 0.275): 2 Co at 1.94 Å, 1 Fe at 2.01 Å, 3 Li at 2.02–2.16 Å
   O (0.343, 0.500, 0.414): 1 Co at 1.94 Å, 2 Fe at 2.00 Å, 3 Li at 2.07–2.24 Å
   O (0.169, 0.000, 0.073): 3 Fe at 2.02 Å, 3 Li at 2.09–2.11 Å

B) C2/m, 103.1 Å³ per formula unit, relative energy 1 meV/atom; a = 4.994 Å, b = 8.656 Å, c = 5.047 Å, β = 109.1 °
   Li (0.500, 0.158, 0.500): 6 O at 2.05–2.22 Å
   Li (0.000, 0.000, 0.500): 6 O at 2.09–2.16 Å
   Fe (0.500, 0.333, 0.000): 6 O at 2.01 Å
   Co (0.500, 0.000, 0.000): 6 O at 1.93 Å
   O (0.747, 0.000, 0.774): 1 Co at 1.93 Å, 2 Fe at 2.01 Å, 3 Li at 2.05–2.16 Å
   O (0.264, 0.840, 0.772): 1 Co at 1.94 Å, 2 Fe at 2.01 Å, 3 Li at 2.08–2.22 Å


Crystal structures of Li3CoMn3O8

1) Cc, 137.5 Å³ per formula unit, relative energy 0 meV/atom; a = 10.015 Å, b = 5.873 Å, c = 9.768 Å, β = 106.8 °
   Li: 6 O at 2.01–2.46 Å
   Mn: 6 O at 1.87–2.19 Å, 0 to 1 Mn at 2.80 Å
   Co: 6 O at 1.90–1.92 Å
   O: 2 to 3 Mn at 1.87–2.19 Å, 2 to 3 Li at 2.01–2.46 Å, 0 to 1 Co at 1.90–1.92 Å

2) Cc, 132.3 Å³ per formula unit, relative energy 44 meV/atom; a = 5.759 Å, b = 9.815 Å, c = 9.362 Å, β = 90.7 °
   Li: 6 O at 1.94–2.28 Å
   Mn: 6 O at 1.90–2.12 Å
   Co: 6 O at 1.99–2.19 Å
   O: 2 to 3 Mn at 1.90–2.12 Å, 0 to 1 Co at 1.99–2.19 Å, 2 to 3 Li at 1.94–2.28 Å

3) P-1, 136.9 Å³ per formula unit, relative energy 6 meV/atom; a = 5.712 Å, b = 5.714 Å, c = 10.027 Å, α = 75.5 °, β = 75.2 °, γ = 61.1 °
   Li: 6 O at 1.98–2.32 Å
   Mn: 6 O at 1.89–2.15 Å
   Co: 6 O at 1.91–1.93 Å
   O: 2 to 3 Mn at 1.89–2.15 Å, 2 to 3 Li at 1.98–2.32 Å, 0 to 1 Co at 1.91–1.93 Å


Crystal structures of Li3CoNi2O6 (±1.9 kcal/mol)

1) C2/c, 101.0 Å³ per formula unit, energy above the lowest 11.5 kcal/mol; a = 8.706 Å, b = 4.820 Å, c = 9.708 Å, β = 97.3 °
   Li (0.669, 0.864, 0.251): 4 O at 1.93–2.01 Å
   Li (0.500, 0.359, 0.250): 4 O at 1.99–2.06 Å
   Co (0.250, 0.750, 0.500): 6 O at 1.90–1.94 Å
   Ni (0.416, 0.248, 0.500): 6 O at 1.89–2.06 Å
   O (0.420, 0.076, 0.110): 2 Ni at 1.89–2.06 Å, 1 Co at 1.91 Å, 2 Li at 1.93–1.99 Å
   O (0.404, 0.415, 0.897): 2 Ni at 1.90–1.92 Å, 1 Co at 1.94 Å, 2 Li at 2.01–2.06 Å
   O (0.254, 0.423, 0.610): 2 Ni at 1.90–2.06 Å, 1 Co at 1.90 Å, 2 Li at 1.93–1.98 Å

2) C2/m, 97.4 Å³ per formula unit, energy above the lowest 0.0 kcal/mol; a = 5.002 Å, b = 2.775 Å, c = 14.044 Å, β = 91.8 °
   Li (0.338, 0.000, 0.665): 6 O at 2.06–2.17 Å
   Li (0.500, 0.500, 0.000): 6 O at 2.08 Å
   Co (0.500, 0.500, 0.500): 6 O at 1.91–1.94 Å
   Ni (0.170, 0.500, 0.832): 6 O at 1.89–2.09 Å
   O (0.176, 0.500, 0.572): 3 Co at 1.91–1.94 Å, 3 Li at 2.06–2.17 Å
   O (0.318, 0.000, 0.908): 3 Ni at 1.89–2.09 Å, 3 Li at 2.08 Å
   O (0.478, 0.500, 0.244): 3 Ni at 1.89–2.09 Å, 3 Li at 2.06–2.08 Å

3) C2/m, 98.0 Å³ per formula unit, energy above the lowest 0.8 kcal/mol; a = 12.800 Å, b = 2.780 Å, c = 5.654 Å, β = 103.1 °
   Li (0.000, 0.000, 0.500): 6 O at 2.07–2.11 Å
   Li (0.340, 0.000, 0.174): 6 O at 1.99–2.32 Å
   Co (0.500, 0.500, 0.000): 6 O at 1.90–1.93 Å
   Ni (0.336, 0.000, 0.665): 6 O at 1.90–2.09 Å
   O (0.346, 0.500, 0.899): 2 Ni at 1.90 Å, 1 Co at 1.93 Å, 3 Li at 2.10–2.32 Å
   O (0.001, 0.500, 0.771): 2 Co at 1.90 Å, 3 Li at 1.99–2.07 Å, 1 Ni at 2.06 Å
   O (0.169, 0.000, 0.566): 3 Ni at 1.90–2.09 Å, 3 Li at 2.05–2.11 Å


Crystal structures of Li3CoO3 (±1.1 kcal/mol)

1) P4_2/mnm, 67.0 Å³ per formula unit, relative energy 0.0 kcal/mol; a = 8.705 Å, c = 3.537 Å
   Li (0.357, 0.101, 0.500): 4 O at 1.88–2.23 Å
   Li (0.169, 0.169, 0.000): 4 O at 1.90–1.96 Å
   Co (0.886, 0.114, 0.500): 4 O at 1.80–1.88 Å
   O (0.102, 0.102, 0.500): 2 Co at 1.88 Å, 4 Li at 1.96–2.23 Å
   O (0.679, 0.112, 0.500): 1 Co at 1.80 Å, 4 Li at 1.88–1.91 Å

2) P-1, 67.7 Å³ per formula unit, relative energy 2.7 kcal/mol; a = 5.157 Å, b = 5.284 Å, c = 5.610 Å, α = 62.4 °, β = 89.3 °, γ = 88.0 °
   Li (0.100, 0.478, 0.810): 4 O at 1.90–2.14 Å
   Li (0.123, 0.995, 0.206): 4 O at 1.90–2.00 Å
   Li (0.449, 0.743, 0.996): 4 O at 1.89–2.33 Å
   Co (0.341, 0.296, 0.500): 4 O at 1.79–1.96 Å
   O (0.234, 0.078, 0.837): 1 Co at 1.79 Å, 5 Li at 1.89–2.33 Å
   O (0.248, 0.369, 0.162): 1 Co at 1.82 Å, 5 Li at 1.94–2.06 Å
   O (0.292, 0.672, 0.487): 2 Li at 1.90 Å, 2 Co at 1.91–1.96 Å


Crystal structures of Li3Cr (±0.6 kcal/mol)

A) P6_3/mmc, 73.5 Å³ per formula unit, energy above the lowest 0.4 kcal/mol
   Li: 8 Li at 2.91–3.00 Å, 4 Cr at 2.95 Å
   Cr: 12 Li at 2.95 Å
B) Pm-3m, 72.9 Å³ per formula unit, energy above the lowest 0.0 kcal/mol
   Li: 8 Li at 2.95 Å, 4 Cr at 2.95 Å
   Cr: 12 Li at 2.95 Å
C) Fm-3m, 73.7 Å³ per formula unit, energy above the lowest 1.1 kcal/mol
   Li: 8 Li at 2.88 Å, 6 Cr at 3.33 Å
   Li: 4 Li at 2.88 Å, 4 Cr at 2.88 Å
   Cr: 14 Li at 2.88–3.33 Å


Crystal structures of Li3Cr3FeO8 (±7 meV/atom)

A) R-3m, 135.7 Å³ per formula unit, energy above the lowest 2 meV/atom
   Li: 6 O at 2.10 Å
   Cr: 6 O at 1.98 Å
   Fe: 6 O at 1.89 Å
   O: 2 to 3 Cr at 1.98 Å, 2 to 3 Li at 2.10 Å, 0 to 1 Fe at 1.89 Å

B) R-3m, 136.5 Å³ per formula unit, energy above the lowest 1 meV/atom
   Li: 6 O at 2.11 Å
   Cr: 6 O at 1.98 Å
   Fe: 6 O at 1.89 Å
   O: 2 to 3 Cr at 1.98 Å, 2 to 3 Li at 2.11 Å, 0 to 1 Fe at 1.89 Å

C) P1, 139.4 Å³ per formula unit, energy above the lowest 7 meV/atom
   Li: 6 O at 2.05–2.26 Å
   Cr: 6 O at 1.86–2.01 Å
   Fe: 6 O at 1.95–2.09 Å
   O: 1 to 3 Cr at 1.86–2.01 Å, 0 to 2 Fe at 1.95–2.09 Å, 2 to 3 Li at 2.05–2.26 Å

D) C2/m, 139.3 Å³ per formula unit, energy above the lowest 0 meV/atom
   Li: 6 O at 2.10–2.15 Å
   Cr: 6 O at 1.90–1.99 Å
   Fe: 6 O at 2.00–2.02 Å
   O: 2 to 3 Cr at 1.90–1.99 Å, 2 to 3 Li at 2.10–2.15 Å, 0 to 1 Fe at 2.00–2.02 Å